Crystal structure (calculated, ±0.03 eV/atom)

Li3CrP2O8
Space group P2_1/c (No. 14), 112 atoms in the conventional cell
Cell: a = 8.803 Å, b = 9.075 Å, c = 16.879 Å, β = 119.24 °
Li ×4 at 0.9523 0.4068 0.5537; neighbours 4 O at 1.89–2.01 Å
Li ×4 at 0.6190 0.9461 0.1968; neighbours 4 O at 2.03–2.24 Å
Li ×4 at 0.5354 0.6734 0.2403; neighbours 5 O at 1.97–2.38 Å
Li ×4 at 0.3568 0.9745 0.9904; neighbours 4 O at 1.85–2.02 Å
Li ×4 at 0.9506 0.9842 0.7665; neighbours 4 O at 1.88–2.36 Å
Li ×4 at 0.2312 0.5467 0.9634; neighbours 5 O at 1.99–2.38 Å
Cr ×4 at 0.0191 0.8033 0.6039; neighbours 6 O at 1.92–2.10 Å
Cr ×4 at 0.5510 0.4108 0.1403; neighbours 6 O at 1.94–2.07 Å
P ×4 at 0.2129 0.7901 0.8195; neighbours 4 O at 1.50–1.56 Å
P ×4 at 0.7469 0.4015 0.3601; neighbours 4 O at 1.50–1.56 Å
P ×4 at 0.8377 0.8716 0.3980; neighbours 4 O at 1.52–1.55 Å
P ×4 at 0.3975 0.2927 0.9335; neighbours 4 O at 1.52–1.54 Å
O ×4 at 0.0229 0.0133 0.5889; neighbours 1 P at 1.54 Å, 1 Cr at 1.92 Å, 1 Li at 1.99 Å
O ×4 at 0.5832 0.6242 0.1408; neighbours 1 P at 1.54 Å, 1 Cr at 1.96 Å, 1 Li at 1.97 Å
O ×4 at 0.7503 0.8052 0.3032; neighbours 1 P at 1.52 Å, 2 Li at 2.04 Å
O ×4 at 0.4228 0.1276 0.9260; neighbours 1 P at 1.53 Å, 3 Li at 1.98–2.03 Å
O ×4 at 0.5381 0.3582 0.0241; neighbours 1 P at 1.54 Å, 1 Cr at 1.97 Å, 1 Li at 2.12 Å
O ×4 at 0.0763 0.8535 0.7286; neighbours 1 P at 1.53 Å, 1 Li at 1.93 Å, 1 Cr at 1.96 Å
O ×4 at 0.9399 0.7565 0.4733; neighbours 1 P at 1.55 Å, 1 Li at 1.93 Å, 1 Cr at 2.01 Å
O ×4 at 0.0722 0.5791 0.6350; neighbours 1 P at 1.56 Å, 2 Li at 1.97–2.01 Å, 1 Cr at 2.10 Å
O ×4 at 0.6013 0.1884 0.1683; neighbours 1 P at 1.56 Å, 1 Cr at 2.07 Å, 2 Li at 2.24–2.38 Å
O ×4 at 0.5914 0.4565 0.2696; neighbours 1 P at 1.55 Å, 2 Li at 2.03–2.19 Å, 1 Cr at 2.07 Å
O ×4 at 0.1842 0.8655 0.8905; neighbours 1 P at 1.50 Å, 3 Li at 1.89–2.36 Å
O ×4 at 0.1986 0.6201 0.8208; neighbours 1 P at 1.55 Å, 2 Li at 1.88–2.38 Å, 1 Cr at 1.99 Å
O ×4 at 0.7521 0.4786 0.4397; neighbours 1 P at 1.50 Å, 2 Li at 1.85–1.98 Å
O ×4 at 0.7342 0.2323 0.3623; neighbours 1 P at 1.54 Å, 1 Cr at 1.98 Å, 1 Li at 2.21 Å
O ×4 at 0.6973 0.9447 0.4143; neighbours 1 P at 1.54 Å, 1 Cr at 1.94 Å, 1 Li at 2.06 Å
O ×4 at 0.2202 0.3271 0.9230; neighbours 1 P at 1.52 Å, 1 Cr at 1.94 Å, 1 Li at 2.09 Å
Volume 147.1 Å³ per formula unit, formation energy -2.563 eV/atom

---

Crystal structures (±3 kJ/mol per atom)

LiCr2P2O8
Space group P2_1 (No. 4), 26 atoms in the conventional cell
Cell: a = 4.911 Å, b = 8.490 Å, c = 6.627 Å, β = 94.72 °
Li ×2; neighbours 6 O at 1.95–2.42 Å
Cr ×2; neighbours 6 O at 1.95–2.06 Å
Cr ×2; neighbours 5 O at 1.96–2.55 Å
P ×2; neighbours 4 O at 1.50–1.58 Å
P ×2; neighbours 4 O at 1.51–1.57 Å
O ×2; neighbours 1 P at 1.52 Å, 1 Cr at 1.98 Å, 1 Li at 2.42 Å
O ×2; neighbours 1 P at 1.50 Å, 1 Cr at 1.96 Å, 1 Li at 2.31 Å
O ×2; neighbours 1 P at 1.57 Å, 2 Cr at 2.00 Å
O ×2; neighbours 1 P at 1.54 Å, 1 Cr at 2.00 Å, 1 Li at 2.01 Å
O ×2; neighbours 1 P at 1.53 Å, 2 Cr at 1.95–2.55 Å
O ×2; neighbours 1 P at 1.58 Å, 2 Cr at 2.06–2.09 Å, 1 Li at 2.42 Å
O ×2; neighbours 1 P at 1.53 Å, 1 Cr at 1.99 Å, 1 Li at 2.42 Å
O ×2; neighbours 1 P at 1.51 Å, 1 Li at 1.95 Å, 1 Cr at 1.96 Å
Volume 137.7 Å³ per formula unit, formation energy −3097 kJ/mol

Li2Cr2P2O9
Space group Pnma (No. 62), 60 atoms in the conventional cell
Cell: a = 8.228 Å, b = 5.475 Å, c = 13.918 Å
Li ×4; neighbours 2 O at 1.93–2.16 Å
Li ×4; neighbours 4 O at 1.78–2.04 Å
Cr ×4; neighbours 6 O at 1.92–1.98 Å
Cr ×4; neighbours 6 O at 1.92–2.06 Å
P ×4; neighbours 4 O at 1.48–1.58 Å
P ×4; neighbours 4 O at 1.47–1.60 Å
O ×4; neighbours 1 P at 1.53 Å, 1 Cr at 1.95 Å, 1 Li at 1.99 Å
O ×4; neighbours 1 P at 1.60 Å, 2 Cr at 1.98 Å
O ×4; neighbours 3 Cr at 1.92 Å, 1 Li at 2.16 Å
O ×4; neighbours 1 P at 1.47 Å, 1 Li at 1.78 Å
O ×4; neighbours 1 P at 1.48 Å, 1 Li at 1.93 Å
O ×8; neighbours 1 P at 1.56 Å, 1 Cr at 1.97 Å, 1 Li at 2.04 Å
O ×8; neighbours 1 P at 1.58 Å, 2 Cr at 1.98–2.06 Å
Volume 156.7 Å³ per formula unit, formation energy −3583 kJ/mol

Li3Cr2P3O12
Space group P2_1/c (No. 14), 80 atoms in the conventional cell
Cell: a = 8.434 Å, b = 8.509 Å, c = 14.472 Å, β = 125.06 °
Li ×4; neighbours 4 O at 1.90–2.06 Å
Li ×4; neighbours 4 O at 1.93–2.05 Å
Li ×4; neighbours 4 O at 1.92–1.98 Å
Cr ×4; neighbours 6 O at 1.90–2.02 Å
Cr ×4; neighbours 6 O at 1.90–2.05 Å
P ×4; neighbours 4 O at 1.51–1.54 Å
P ×4; neighbours 4 O at 1.50–1.56 Å
P ×4; neighbours 4 O at 1.50–1.55 Å
O ×4; neighbours 1 P at 1.53 Å, 1 Li at 1.91 Å, 1 Cr at 1.94 Å
O ×4; neighbours 1 P at 1.54 Å, 1 Li at 1.93 Å, 1 Cr at 1.98 Å
O ×4; neighbours 1 P at 1.54 Å, 1 Li at 2.00 Å, 1 Cr at 2.00 Å
O ×4; neighbours 1 P at 1.54 Å, 1 Cr at 1.97 Å, 1 Li at 1.98 Å
O ×4; neighbours 1 P at 1.51 Å, 1 Cr at 1.90 Å
O ×4; neighbours 1 P at 1.54 Å, 1 Li at 1.90 Å, 1 Cr at 2.01 Å
O ×4; neighbours 1 P at 1.54 Å, 1 Li at 1.92 Å, 1 Cr at 1.96 Å
O ×4; neighbours 1 P at 1.50 Å, 1 Cr at 1.90 Å
O ×4; neighbours 1 P at 1.50 Å, 1 Cr at 1.91 Å
O ×4; neighbours 1 P at 1.54 Å, 2 Li at 1.97–2.05 Å, 1 Cr at 2.02 Å
O ×4; neighbours 1 P at 1.55 Å, 2 Li at 1.96–2.06 Å, 1 Cr at 2.00 Å
O ×4; neighbours 1 P at 1.56 Å, 2 Li at 1.98–2.02 Å, 1 Cr at 2.05 Å
Volume 212.5 Å³ per formula unit, formation energy −4971 kJ/mol

LiCrPO4
Space group P2_1 (No. 4), 28 atoms in the conventional cell
Cell: a = 8.078 Å, b = 5.031 Å, c = 8.620 Å, β = 100.09 °
Li ×2; neighbours 4 O at 1.91–2.07 Å
Li ×2; neighbours 3 O at 1.85–2.06 Å
Cr ×2; neighbours 5 O at 2.00–2.44 Å
Cr ×2; neighbours 5 O at 2.02–2.25 Å
P ×2; neighbours 4 O at 1.52–1.55 Å
P ×2; neighbours 4 O at 1.50–1.58 Å
O ×2; neighbours 1 P at 1.52 Å, 1 Li at 2.07 Å, 1 Cr at 2.08 Å
O ×2; neighbours 1 P at 1.55 Å, 2 Cr at 2.09–2.44 Å
O ×2; neighbours 1 P at 1.54 Å, 1 Li at 2.00 Å, 1 Cr at 2.02 Å
O ×2; neighbours 1 P at 1.50 Å, 2 Li at 1.91–1.95 Å
O ×2; neighbours 1 P at 1.53 Å, 1 Li at 1.85 Å, 1 Cr at 2.06 Å
O ×2; neighbours 1 P at 1.55 Å, 2 Li at 2.03–2.06 Å, 1 Cr at 2.10 Å
O ×2; neighbours 1 P at 1.58 Å, 2 Cr at 2.00–2.09 Å
O ×2; neighbours 1 P at 1.54 Å, 2 Cr at 2.06–2.25 Å
Volume 86.2 Å³ per formula unit, formation energy −1604 kJ/mol